Crystal structures (computed, from a machine-learned potential, ±0.9 kcal/mol per atom)

### Zn4Cu5Te3O18
Space group C2/c (No. 15), 120 atoms in the conventional cell
Cell: a = 14.806 Å, b = 8.760 Å, c = 10.284 Å, β = 96.11 °
Zn ×8 at 0.7016 0.6365 0.4206; neighbours 4 O at 1.91–1.99 Å
Zn ×8 at 0.0195 0.3427 0.5371; neighbours 5 O at 1.91–2.21 Å
Cu ×8 at 0.1507 0.1649 0.7647; neighbours 5 O at 1.90–2.33 Å
Cu ×8 at 0.8356 0.3055 0.4480; neighbours 6 O at 1.91–2.45 Å
Cu ×4 at 0.0000 0.8307 0.7500; neighbours 6 O at 1.95–2.18 Å
Te ×8 at 0.1581 0.5083 0.7996; neighbours 6 O at 1.89–1.99 Å
Te ×4 at 0.0000 0.0000 0.5000; neighbours 6 O at 1.90–1.94 Å
O ×8 at 0.2367 0.6489 0.8987; neighbours 1 Te at 1.91 Å, 2 Zn at 1.97 Å
O ×8 at 0.0718 0.1696 0.9489; neighbours 1 Te at 1.93 Å, 2 Cu at 2.03–2.33 Å, 1 Zn at 2.05 Å
O ×8 at 0.0977 0.3325 0.1999; neighbours 1 Te at 1.90 Å, 2 Cu at 1.91–2.14 Å
O ×8 at 0.4252 0.4894 0.3387; neighbours 1 Te at 1.90 Å, 2 Cu at 1.99–2.18 Å
O ×8 at 0.0759 0.4965 0.4285; neighbours 1 Te at 1.89 Å, 2 Zn at 1.99–2.05 Å, 1 Cu at 2.45 Å
O ×8 at 0.0703 0.8455 0.9209; neighbours 1 Te at 1.94 Å, 1 Cu at 1.95 Å, 2 Zn at 1.95–2.21 Å
O ×8 at 0.7521 0.4713 0.3308; neighbours 1 Zn at 1.91 Å, 2 Cu at 1.98–2.19 Å, 1 Te at 1.99 Å
O ×8 at 0.0990 0.3503 0.6960; neighbours 1 Cu at 1.90 Å, 1 Te at 1.90 Å, 1 Zn at 1.91 Å
O ×8 at 0.2184 0.3337 0.8859; neighbours 1 Te at 1.94 Å, 3 Cu at 1.98–2.16 Å
Volume 331.6 Å³ per formula unit, formation energy -856 kcal/mol

---

### Bi4UAs2O16
Space group Pca2_1 (No. 29), 92 atoms in the conventional cell
Cell: a = 12.450 Å, b = 5.554 Å, c = 21.417 Å
U ×4 at 0.0353 0.2241 0.7534; neighbours 6 O at 1.77–2.30 Å
Bi ×4 at 0.9429 0.3766 0.5236; neighbours 6 O at 1.98–2.22 Å
Bi ×4 at 0.6599 0.3629 0.4728; neighbours 7 O at 2.03–2.53 Å
Bi ×4 at 0.7538 0.8803 0.5810; neighbours 6 O at 2.10–2.79 Å
Bi ×4 at 0.7942 0.9143 0.4009; neighbours 5 O at 2.07–2.69 Å
As ×4 at 0.0572 0.6918 0.6382; neighbours 4 O at 1.65–1.71 Å
As ×4 at 0.5163 0.7232 0.3705; neighbours 4 O at 1.65–1.73 Å
O ×4 at 0.1690 0.1334 0.7779; neighbours 1 U at 1.82 Å, 1 Bi at 2.69 Å
O ×4 at 0.9055 0.3256 0.7315; neighbours 1 U at 1.77 Å
O ×4 at 0.6061 0.6558 0.5334; neighbours 3 Bi at 2.05–2.44 Å
O ×4 at 0.9977 0.6755 0.4687; neighbours 2 Bi at 2.03–2.14 Å
O ×4 at 0.7975 0.5480 0.5020; neighbours 3 Bi at 2.09–2.56 Å
O ×4 at 0.7369 0.0262 0.4910; neighbours 3 Bi at 2.10–2.15 Å
O ×4 at 0.9401 0.6134 0.6021; neighbours 1 As at 1.71 Å, 2 Bi at 2.14–2.79 Å
O ×4 at 0.6390 0.6723 0.4029; neighbours 1 As at 1.70 Å, 2 Bi at 2.29–2.35 Å
O ×4 at 0.0400 0.4895 0.8355; neighbours 1 As at 1.65 Å, 1 U at 2.30 Å
O ×4 at 0.3906 0.4549 0.1755; neighbours 1 As at 1.67 Å, 1 U at 2.30 Å
O ×4 at 0.1469 0.7904 0.5836; neighbours 1 As at 1.71 Å, 2 Bi at 2.26–2.53 Å
O ×4 at 0.4354 0.8095 0.4321; neighbours 1 As at 1.73 Å, 2 Bi at 2.22–2.43 Å
O ×4 at 0.0303 0.9167 0.6862; neighbours 1 As at 1.65 Å, 1 U at 2.23 Å
O ×4 at 0.5287 0.9616 0.3251; neighbours 1 As at 1.65 Å, 1 U at 2.26 Å
O ×4 at 0.8984 0.0976 0.5748; neighbours 2 Bi at 1.98–2.17 Å
O ×4 at 0.7093 0.2310 0.3870; neighbours 2 Bi at 2.07 Å
Volume 370.2 Å³ per formula unit, formation energy -784 kcal/mol